# Relaxed crystal structures (calculated, ±1.2 kcal/mol per atom)

### Sm3MnAlS7
Space group P6_3 (No. 173), 24 atoms in the conventional cell
Cell: a = 9.806 Å, c = 6.061 Å
Sm ×6 at 0.3772 0.2320 0.7375
Mn ×2 at 0.0000 0.0000 0.5388
Al ×2 at 0.6667 0.3333 0.1603
S ×2 at 0.6667 0.3333 0.5257
S ×6 at 0.2434 0.1460 0.3013
S ×6 at 0.5185 0.0952 0.0077
Volume 252.4 Å³ per formula unit, formation energy -548 kcal/mol

---

### YAlO3
Space group Pnma (No. 62), 20 atoms in the conventional cell
Cell: a = 5.315 Å, b = 7.337 Å, c = 5.158 Å
Y ×4 at 0.9455 0.7500 0.5121
Al ×4 at 0.5000 0.0000 0.5000
O ×8 at 0.2943 0.4560 0.2050
O ×4 at 0.4783 0.2500 0.5837
Volume 50.3 Å³ per formula unit, formation energy -437 kcal/mol

---

### Li9Co5Mn2O16
Space group Cm (No. 8), 64 atoms in the conventional cell
Cell: a = 20.339 Å, b = 2.822 Å, c = 9.575 Å, β = 107.78 °
Li ×2 at 0.0622 0.5000 0.8185
Li ×2 at 0.1909 0.5000 0.4380
Li ×2 at 0.3138 0.5000 0.0518
Li ×2 at 0.1918 0.0000 0.9454
Li ×2 at 0.3167 0.0000 0.5608
Li ×2 at 0.4329 0.0000 0.1819
Li ×2 at 0.4330 0.5000 0.6894
Li ×2 at 0.0610 0.0000 0.3097
Li ×2 at 0.3771 0.0000 0.8816
Mn ×2 at 0.4978 0.5000 0.0020
Mn ×2 at 0.1229 0.0000 0.6243
Co ×2 at 0.2501 0.0000 0.2493
Co ×2 at 0.4975 0.0000 0.4982
Co ×2 at 0.1263 0.5000 0.1271
Co ×2 at 0.2635 0.5000 0.7543
Co ×2 at 0.3742 0.5000 0.3730
O ×2 at 0.4746 0.0000 0.8634
O ×2 at 0.0900 0.5000 0.4809
O ×2 at 0.2166 0.5000 0.1108
O ×2 at 0.0942 0.0000 0.9868
O ×2 at 0.2085 0.0000 0.5973
O ×2 at 0.3418 0.0000 0.2343
O ×2 at 0.3414 0.5000 0.7102
O ×2 at 0.4667 0.5000 0.3599
O ×2 at 0.1479 0.5000 0.7610
O ×2 at 0.2825 0.5000 0.3885
O ×2 at 0.4164 0.5000 0.0346
O ×2 at 0.2780 0.0000 0.9023
O ×2 at 0.4073 0.0000 0.5131
O ×2 at 0.0343 0.5000 0.1455
O ×2 at 0.0299 0.0000 0.6392
O ×2 at 0.1580 0.0000 0.2669
Volume 261.7 Å³ per formula unit, formation energy -1387 kcal/mol

---

### Ho2Cr2C3
Space group C2/m (No. 12), 14 atoms in the conventional cell
Cell: a = 10.513 Å, b = 3.314 Å, c = 5.510 Å, β = 105.85 °
Ho ×4 at 0.3922 0.0000 0.6808
Cr ×4 at 0.1553 0.0000 0.8865
C ×4 at 0.2199 0.5000 0.7654
C ×2 at 0.0000 0.0000 0.0000
Volume 92.3 Å³ per formula unit, formation energy -60 kcal/mol

---

### PdHg3
Space group Pm-3m (No. 221), 4 atoms in the conventional cell
Cell: a = 4.199 Å
Hg ×3 at 0.0000 0.5000 0.0000
Pd ×1 at 0.5000 0.5000 0.5000
Volume 74.0 Å³ per formula unit, formation energy -12 kcal/mol

---

### CdH2SeO4
Space group Pnma (No. 62), 32 atoms in the conventional cell
Cell: a = 13.093 Å, b = 5.875 Å, c = 4.996 Å
Cd ×4 at 0.7270 0.7500 0.0965
H ×8 at 0.6089 0.6190 0.5404
Se ×4 at 0.5919 0.2500 0.0076
O ×4 at 0.8648 0.7500 0.8184
O ×8 at 0.6582 0.0329 0.8557
O ×4 at 0.6032 0.7500 0.4217
Volume 96.1 Å³ per formula unit, formation energy -216 kcal/mol

---

### GaC6
Space group Amm2 (No. 38), 14 atoms in the conventional cell
Cell: a = 4.754 Å, b = 7.240 Å, c = 9.431 Å
Ga ×2 at 0.0000 0.5000 0.5995
C ×4 at 0.3704 0.5000 0.5186
C ×4 at 0.0000 0.2359 0.2101
C ×4 at 0.0000 0.4084 0.2219
Volume 162.3 Å³ per formula unit, formation energy 227 kcal/mol

---

### Mg2LaNd
Space group Fm-3m (No. 225), 16 atoms in the conventional cell
Cell: a = 7.807 Å
La ×4 at 0.0000 0.0000 0.0000
Nd ×4 at 0.5000 0.0000 0.0000
Mg ×8 at 0.2500 0.7500 0.2500
Volume 119.0 Å³ per formula unit, formation energy -11 kcal/mol